# Relaxed crystal structures (computed, ±0.03 eV per atom)

### K2LiMoCl6
Space group Fm-3m (No. 225), 40 atoms in the conventional cell
Cell: a = 9.840 Å
K ×8 at 0.2500 0.2500 0.2500; neighbours 12 Cl at 3.48 Å
Li ×4 at 0.0000 0.0000 0.0000; neighbours 6 Cl at 2.49 Å
Mo ×4 at 0.0000 0.5000 0.0000; neighbours 6 Cl at 2.43 Å
Cl ×24 at 0.7468 0.0000 0.0000; neighbours 1 Mo at 2.43 Å, 1 Li at 2.49 Å, 4 K at 3.48 Å
Volume 238.2 Å³ per formula unit, formation energy -17.73 eV per formula unit

### K2LiPrCl6
Space group Fm-3m (No. 225), 40 atoms in the conventional cell
Cell: a = 10.348 Å
K ×8 at 0.7500 0.2500 0.7500; neighbours 12 Cl at 3.66 Å
Li ×4 at 0.0000 0.0000 0.0000; neighbours 6 Cl at 2.49 Å
Pr ×4 at 0.0000 0.0000 0.5000; neighbours 6 Cl at 2.69 Å
Cl ×24 at 0.7596 0.0000 0.0000; neighbours 1 Li at 2.49 Å, 1 Pr at 2.69 Å, 4 K at 3.66 Å
Volume 277.0 Å³ per formula unit, formation energy -23.53 eV per formula unit

### K2LiScCl6
Space group Fm-3m (No. 225), 40 atoms in the conventional cell
Cell: a = 9.905 Å
K ×8 at 0.2500 0.7500 0.7500; neighbours 12 Cl at 3.50 Å
Li ×4 at 0.0000 0.5000 0.5000; neighbours 6 Cl at 2.49 Å
Sc ×4 at 0.0000 0.5000 0.0000; neighbours 6 Cl at 2.46 Å
Cl ×24 at 0.7483 0.0000 0.0000; neighbours 1 Sc at 2.46 Å, 1 Li at 2.49 Å, 4 K at 3.50 Å
Volume 243.0 Å³ per formula unit, formation energy -23.50 eV per formula unit

# Relaxed crystal structures (±0.7 kcal/mol per atom)

### K4MnCl6
Space group Im-3m (No. 229), 22 atoms in the conventional cell
Cell: a = 8.782 Å
K ×8 at 0.7500 0.2500 0.7500; neighbours 6 Cl at 3.13 Å
Mn ×2 at 0.0000 0.0000 0.0000; neighbours 6 Cl at 2.55 Å
Cl ×12 at 0.0000 0.0000 0.7095; neighbours 1 Mn at 2.55 Å, 4 K at 3.13 Å
Volume 338.7 Å³ per formula unit, formation energy -527 kcal/mol

### K2MnCl6
Space group Fm-3m (No. 225), 36 atoms in the conventional cell
Cell: a = 9.545 Å
K ×8 at 0.7500 0.7500 0.7500; neighbours 12 Cl at 3.38 Å
Mn ×4 at 0.5000 0.0000 0.5000; neighbours 6 Cl at 2.27 Å
Cl ×24 at 0.0000 0.0000 0.7623; neighbours 1 Mn at 2.27 Å, 4 K at 3.38 Å
Volume 217.4 Å³ per formula unit, formation energy -343 kcal/mol
Same arrangement of atoms: Cs2PtCl6, Rb2PdI6, Rb2PtCl6, K2PdBr6